Crystal structures of LiAu (calculated, ±0.3 kcal/mol)

a) Pm-3m, 28.5 Å³ per formula unit, energy above the lowest 0.0 kcal/mol
   Li: 8 Au at 2.64 Å, 6 Li at 3.05 Å
   Au: 8 Li at 2.64 Å, 6 Au at 3.05 Å
b) R-3m, 30.3 Å³ per formula unit, energy above the lowest 5.0 kcal/mol
   Li: 6 Au at 2.70 Å, 6 Li at 2.86 Å
   Au: 6 Li at 2.70 Å, 6 Au at 2.86 Å

* * *

Crystal structures of LiAu3 (±7 meV/atom)

A) Pm-3m, 62.6 Å³ per formula unit, energy above the lowest 0 meV/atom; a = 3.971 Å
   Li (0.500, 0.500, 0.500): 12 Au at 2.81 Å
   Au (0.000, 0.000, 0.500): 4 Li at 2.81 Å, 8 Au at 2.81 Å
B) I4/mmm, 63.1 Å³ per formula unit, energy above the lowest 10 meV/atom; a = 3.928 Å, c = 8.183 Å
   Li (0.000, 0.000, 0.000): 12 Au at 2.78–2.84 Å
   Au (0.000, 0.500, 0.250): 8 Au at 2.78–2.84 Å, 4 Li at 2.84 Å
   Au (0.500, 0.500, 0.000): 4 Li at 2.78 Å, 8 Au at 2.84 Å
C) P6_3/mmc, 63.0 Å³ per formula unit, energy above the lowest 14 meV/atom; a = 5.568 Å, c = 4.690 Å
   Li (0.333, 0.667, 0.750): 12 Au at 2.78–2.83 Å
   Au (0.169, 0.337, 0.250): 8 Au at 2.75–2.85 Å, 4 Li at 2.78–2.83 Å

* * *

Crystal structures of LiAuAl2

A) Cm, 65.8 Å³ per formula unit, energy above the lowest 132 meV/atom; a = 8.676 Å, b = 3.114 Å, c = 6.215 Å, β = 128.4 °
   Li (0.453, 0.500, 0.726): 6 Al at 2.70–2.85 Å, 3 Au at 2.72 Å, 2 Li at 3.11 Å
   Al (0.295, 0.500, 0.012): 3 Au at 2.58–2.81 Å, 3 Al at 2.72–2.81 Å, 3 Li at 2.79–2.85 Å
   Al (0.189, 0.000, 0.280): 3 Au at 2.63 Å, 3 Li at 2.70–2.73 Å, 3 Al at 2.72–2.81 Å
   Au (0.562, 0.000, 0.482): 6 Al at 2.58–2.81 Å, 3 Li at 2.72 Å, 2 Au at 3.11 Å

B) Fm-3m, 58.7 Å³ per formula unit, energy above the lowest 0 meV/atom; a = 6.170 Å
   Li (0.000, 0.000, 0.500): 8 Al at 2.67 Å, 6 Au at 3.09 Å
   Al (0.250, 0.250, 0.250): 4 Au at 2.67 Å, 4 Li at 2.67 Å
   Au (0.000, 0.000, 0.000): 8 Al at 2.67 Å, 6 Li at 3.09 Å

* * *

Crystal structures of LiAuO2 (±0.6 kcal/mol)

a) I4_122, 46.0 Å³ per formula unit, energy above the lowest 0.0 kcal/mol
   Li: 4 O at 1.97 Å
   Au: 4 O at 1.99 Å
   O: 2 Li at 1.97 Å, 2 Au at 1.99 Å
b) C2/c, 50.2 Å³ per formula unit, energy above the lowest 3.6 kcal/mol
   Li: 4 O at 1.97–2.00 Å
   Au: 4 O at 1.98 Å
   O: 2 Li at 1.97–2.00 Å, 2 Au at 1.98 Å

* * *

Crystal structures of LiB2O3 (±0.9 kcal/mol)

1) C2, 97.3 Å³ per formula unit, energy above the lowest 52.9 kcal/mol; a = 20.557 Å, b = 7.278 Å, c = 14.622 Å, β = 134.6 °
   Li: 2 O at 1.81–1.85 Å
   B: 2 to 3 O at 1.30–1.41 Å
   O: 1 to 2 B at 1.30–1.41 Å, 0 to 2 Li at 1.81–1.85 Å
2) P1, 69.8 Å³ per formula unit, energy above the lowest 0.0 kcal/mol; a = 8.097 Å, b = 8.842 Å, c = 9.237 Å, α = 73.1 °, β = 65.9 °, γ = 70.0 °
   Li: 3 to 5 O at 1.76–2.20 Å
   B: 2 to 4 O at 1.28–1.59 Å, 0 to 2 B at 1.72–1.90 Å
   O: 1 to 2 B at 1.28–1.59 Å, 0 to 2 Li at 1.76–2.20 Å

* * *

Crystal structures of LiB3 (±3 kJ/mol)

A) P4/mbm, 36.7 Å³ per formula unit, energy above the lowest 0.0 kJ/mol; a = 5.950 Å, c = 4.141 Å
   Li (0.680, 0.180, 0.500): 8 B at 2.35 Å, 5 Li at 3.03–3.09 Å
   B (0.000, 0.000, 0.706): 5 B at 1.71–1.75 Å, 4 Li at 2.35 Å
   B (0.164, 0.132, 0.000): 5 B at 1.71–1.77 Å, 2 Li at 2.36 Å
B) P4/mmm, 36.5 Å³ per formula unit, energy above the lowest 49.3 kJ/mol; a = 4.102 Å, c = 4.341 Å
   Li (0.000, 0.000, 0.760): 2 Li at 2.09–2.25 Å, 8 B at 2.45 Å
   B (0.500, 0.796, 0.000): 5 B at 1.67–1.78 Å, 4 Li at 2.45 Å
   B (0.500, 0.500, 0.702): 5 B at 1.75–1.78 Å